## Relaxed crystal structures (computed, from a machine-learned potential, ±3 kJ/mol per atom)

Na14Ca5Ti3P12O48
Space group P1 (No. 1), 246 atoms in the conventional cell
Cell: a = 8.954 Å, b = 15.406 Å, c = 21.961 Å, α = 88.53 °, β = 88.30 °, γ = 89.88 °
Na: neighbours 5 to 9 O at 2.22–3.03 Å
Ca: neighbours 6 to 8 O at 2.15–3.13 Å
Ti: neighbours 5 to 6 O at 1.82–2.09 Å
P: neighbours 4 O at 1.49–1.62 Å
O: neighbours 1 P at 1.49–1.62 Å, 0 to 4 Na at 2.22–3.03 Å, 0 to 2 Ca at 2.15–3.13 Å, 0 to 1 Ti at 1.82–2.09 Å
Volume 1009.0 Å³ per formula unit, formation energy -22168 kJ/mol

Na2Ca17V2P14O56
Space group P1 (No. 1), 182 atoms in the conventional cell
Cell: a = 10.292 Å, b = 13.660 Å, c = 17.818 Å, α = 102.68 °, β = 90.01 °, γ = 111.89 °
Na: neighbours 6 to 9 O at 2.34–3.05 Å
Ca: neighbours 8 to 9 O at 2.28–3.14 Å
V: neighbours 6 O at 1.98–2.06 Å
P: neighbours 4 O at 1.51–1.59 Å
O: neighbours 1 P at 1.51–1.59 Å, 1 to 3 Ca at 2.28–3.14 Å, 0 to 2 Na at 2.34–3.05 Å, 0 to 1 V at 1.98–2.06 Å
Volume 1129.1 Å³ per formula unit, formation energy -27732 kJ/mol

Na2CaVP2O9
Space group Pnma (No. 62), 60 atoms in the conventional cell
Cell: a = 10.473 Å, b = 6.538 Å, c = 10.018 Å
Na ×8; neighbours 7 O at 2.27–2.57 Å
Ca ×4; neighbours 8 O at 2.30–2.67 Å
V ×4; neighbours 6 O at 1.61–2.21 Å
P ×4; neighbours 4 O at 1.52–1.56 Å
P ×4; neighbours 4 O at 1.52–1.54 Å
O ×4; neighbours 1 P at 1.52 Å, 1 V at 2.21 Å, 2 Na at 2.38 Å
O ×8; neighbours 1 P at 1.56 Å, 1 V at 2.07 Å, 1 Na at 2.45 Å, 1 Ca at 2.60 Å
O ×8; neighbours 1 P at 1.52 Å, 1 Na at 2.29 Å, 2 Ca at 2.30–2.50 Å
O ×4; neighbours 1 P at 1.53 Å, 1 V at 2.01 Å, 2 Na at 2.27 Å
O ×4; neighbours 1 P at 1.53 Å, 2 Na at 2.44 Å, 1 Ca at 2.47 Å
O ×4; neighbours 1 P at 1.54 Å, 1 V at 1.97 Å, 2 Na at 2.57 Å
O ×4; neighbours 1 V at 1.61 Å, 2 Na at 2.53 Å, 1 Ca at 2.67 Å
Volume 171.5 Å³ per formula unit, formation energy -4045 kJ/mol

Na4CaYP3O12
Space group R3c (No. 161), 126 atoms in the conventional cell
Cell: a = 9.345 Å, c = 22.054 Å
Na ×18; neighbours 6 O at 2.35–2.90 Å
Na ×6; neighbours 6 O at 2.44–2.49 Å
Ca ×6; neighbours 6 O at 2.26–2.33 Å
Y ×6; neighbours 6 O at 2.20–2.27 Å
P ×18; neighbours 4 O at 1.52–1.55 Å
O ×18; neighbours 1 P at 1.52 Å, 1 Ca at 2.26 Å, 1 Na at 2.35 Å
O ×18; neighbours 1 P at 1.54 Å, 1 Y at 2.20 Å, 1 Na at 2.90 Å
O ×18; neighbours 1 P at 1.53 Å, 1 Ca at 2.33 Å, 3 Na at 2.44–2.57 Å
O ×18; neighbours 1 P at 1.55 Å, 1 Y at 2.27 Å, 3 Na at 2.48–2.83 Å
Volume 278.0 Å³ per formula unit, formation energy -5881 kJ/mol
Same arrangement of atoms: Na4ZnInP3O12, Na4ZnYP3O12

Na8Ca3ZrP6O24
Space group P3 (No. 143), 126 atoms in the conventional cell
Cell: a = 9.206 Å, c = 22.298 Å
Na ×3; neighbours 5 O at 2.27–2.60 Å
Na ×3; neighbours 6 O at 2.23–2.92 Å
Na ×3; neighbours 7 O at 2.24–3.05 Å
Na ×3; neighbours 7 O at 2.39–2.87 Å
Na ×3; neighbours 7 O at 2.32–3.01 Å
Na ×3; neighbours 6 O at 2.37–3.04 Å
Na ×1; neighbours 6 O at 2.54 Å
Na ×1; neighbours 6 O at 2.33–2.51 Å
Na ×1; neighbours 6 O at 2.39–2.57 Å
Na ×1; neighbours 6 O at 2.45–2.69 Å
Na ×1; neighbours 6 O at 2.34–2.56 Å
Na ×1; neighbours 6 O at 2.37–2.69 Å
Ca ×1; neighbours 6 O at 2.30 Å
Ca ×1; neighbours 6 O at 2.24–2.33 Å
Ca ×1; neighbours 6 O at 2.34–2.37 Å
Ca ×1; neighbours 6 O at 2.29–2.38 Å
Ca ×1; neighbours 6 O at 2.23–2.33 Å
Ca ×1; neighbours 6 O at 2.24–2.34 Å
Ca ×1; neighbours 6 O at 2.25–2.29 Å
Ca ×1; neighbours 6 O at 2.28–2.37 Å
Ca ×1; neighbours 6 O at 2.35–2.40 Å
Zr ×1; neighbours 6 O at 2.01–2.18 Å
Zr ×1; neighbours 6 O at 2.05–2.09 Å
Zr ×1; neighbours 6 O at 2.08–2.09 Å
P ×3; neighbours 4 O at 1.53 Å
P ×3; neighbours 4 O at 1.52–1.58 Å
P ×3; neighbours 4 O at 1.52–1.56 Å
P ×3; neighbours 4 O at 1.51–1.59 Å
P ×3; neighbours 4 O at 1.50–1.56 Å
P ×3; neighbours 4 O at 1.52–1.57 Å
O ×3; neighbours 1 P at 1.54 Å, 1 Ca at 2.30 Å, 2 Na at 2.37–2.56 Å
O ×3; neighbours 1 P at 1.52 Å, 1 Ca at 2.24 Å, 1 Na at 2.32 Å
O ×3; neighbours 1 P at 1.53 Å, 1 Ca at 2.34 Å, 2 Na at 2.55–3.05 Å
O ×3; neighbours 1 P at 1.55 Å, 1 Ca at 2.29 Å, 2 Na at 2.39–2.60 Å
O ×3; neighbours 1 P at 1.52 Å, 1 Ca at 2.23 Å, 1 Na at 2.23 Å
O ×3; neighbours 1 P at 1.51 Å, 1 Ca at 2.24 Å, 2 Na at 2.53–2.87 Å
O ×3; neighbours 1 P at 1.59 Å, 1 Zr at 2.01 Å, 1 Na at 2.73 Å
O ×3; neighbours 1 P at 1.56 Å, 1 Zr at 2.05 Å, 1 Na at 2.96 Å
O ×3; neighbours 1 P at 1.50 Å, 1 Ca at 2.25 Å, 1 Na at 2.53 Å
O ×3; neighbours 1 P at 1.52 Å, 1 Na at 2.24 Å, 1 Ca at 2.28 Å
O ×3; neighbours 1 P at 1.52 Å, 1 Ca at 2.35 Å, 1 Na at 2.41 Å
O ×3; neighbours 1 P at 1.56 Å, 1 Zr at 2.08 Å, 1 Na at 3.01 Å
O ×3; neighbours 1 P at 1.53 Å, 1 Ca at 2.31 Å, 3 Na at 2.51–2.57 Å
O ×3; neighbours 1 P at 1.52 Å, 1 Ca at 2.33 Å, 3 Na at 2.39–2.60 Å
O ×3; neighbours 1 P at 1.53 Å, 1 Ca at 2.37 Å, 3 Na at 2.50–2.54 Å
O ×3; neighbours 1 P at 1.52 Å, 3 Na at 2.33–2.68 Å, 1 Ca at 2.38 Å
O ×3; neighbours 1 P at 1.52 Å, 1 Ca at 2.33 Å, 3 Na at 2.39–2.67 Å
O ×3; neighbours 1 P at 1.54 Å, 2 Na at 2.32–2.45 Å, 1 Ca at 2.34 Å
O ×3; neighbours 1 P at 1.56 Å, 1 Zr at 2.18 Å, 3 Na at 2.57–2.69 Å
O ×3; neighbours 1 P at 1.57 Å, 1 Zr at 2.09 Å, 3 Na at 2.54–3.04 Å
O ×3; neighbours 1 P at 1.52 Å, 1 Ca at 2.29 Å, 3 Na at 2.45–2.61 Å
O ×3; neighbours 1 P at 1.53 Å, 3 Na at 2.37–2.67 Å, 1 Ca at 2.37 Å
O ×3; neighbours 1 P at 1.53 Å, 2 Na at 2.27–2.34 Å, 1 Ca at 2.40 Å
O ×3; neighbours 1 P at 1.58 Å, 1 Zr at 2.09 Å, 3 Na at 2.45–2.92 Å
Volume 545.5 Å³ per formula unit, formation energy -11521 kJ/mol

NaCaPrSeO6
Space group F-43m (No. 216), 40 atoms in the conventional cell
Cell: a = 7.843 Å
Na ×4; neighbours 12 O at 2.78 Å
Ca ×4; neighbours 6 O at 2.16 Å
Pr ×4; neighbours 12 O at 2.78 Å
Se ×4; neighbours 6 O at 1.76 Å
O ×24; neighbours 1 Se at 1.76 Å, 1 Ca at 2.16 Å, 2 Pr at 2.78 Å, 2 Na at 2.78 Å
Volume 120.6 Å³ per formula unit, formation energy -2143 kJ/mol
Same arrangement of atoms: SrCeEuNbO6, BaTbEuVO6, SrPrYMnO6, KTbEuSbO6